Crystal structures (computed, machine-learned potential, ±0.05 eV per atom)

### SrMg2N2
Space group P-3m1 (No. 164), 5 atoms in the conventional cell
Cell: a = 3.607 Å, c = 6.323 Å
Sr ×1 at 0.0000 0.0000 0.5000; neighbours 6 N at 2.73 Å
Mg ×2 at 0.6667 0.3333 0.8691; neighbours 4 N at 2.16–2.22 Å
N ×2 at 0.6667 0.3333 0.2205; neighbours 4 Mg at 2.16–2.22 Å, 3 Sr at 2.73 Å
Volume 71.2 Å³ per formula unit, formation energy −4.27 eV per formula unit
Same arrangement of atoms: Mg2PbN2, Li2CaN2, BaMg2N2, Lu2SeO2

### MgTa2N3
Space group P6_3/mcm (No. 193), 24 atoms in the conventional cell
Cell: a = 5.198 Å, c = 10.409 Å
Mg ×4 at 0.6667 0.3333 0.5000; neighbours 6 N at 2.14 Å
Ta ×6 at 0.3361 0.3361 0.7500; neighbours 6 N at 2.20 Å
Ta ×2 at 0.0000 0.0000 0.0000; neighbours 6 N at 2.12 Å
N ×12 at 0.6706 0.0000 0.1198; neighbours 4 Ta at 2.12–2.20 Å, 2 Mg at 2.14 Å
Volume 60.9 Å³ per formula unit, formation energy −7.95 eV per formula unit
Same arrangement of atoms: NaTi2O3